Q2AgIn in Fm-3m (No. 225): Q = La, Nd, Sm and Er (calculated, from a machine-learned potential, ±1.2 kcal/mol per atom)

| compound | a (Å) | Q–Ag distance (Å) | formation energy (kcal/mol) |
| --- | --- | --- | --- |
| La2AgIn | 7.752 | 3.36 | -37 |
| Nd2AgIn | 7.551 | 3.27 | -39 |
| Sm2AgIn | 7.486 | 3.24 | -40 |
| Er2AgIn | 7.277 | 3.15 | -42 |